# Crystal structures (calculated, from a machine-learned potential, ±1.5 kcal/mol per atom)

### KHSO4
Space group P2_12_12_1 (No. 19), 112 atoms in the conventional cell
Cell: a = 8.762 Å, b = 9.864 Å, c = 19.849 Å
K ×4 at 0.1880 0.5857 0.9093; neighbours 8 O at 2.69–3.11 Å
K ×4 at 0.6421 0.3766 0.1189; neighbours 8 O at 2.74–3.42 Å
K ×4 at 0.7781 0.7127 0.8477; neighbours 10 O at 2.70–3.55 Å
K ×4 at 0.1340 0.3343 0.1544; neighbours 8 O at 2.65–3.32 Å
H ×4 at 0.6221 0.1096 0.4671; neighbours 1 O at 0.98 Å
H ×4 at 0.7327 0.8919 0.4748; neighbours 1 O at 0.98 Å
H ×4 at 0.7050 0.4494 0.7552; neighbours 1 O at 1.00 Å
H ×4 at 0.2921 0.5136 0.2627; neighbours 1 O at 1.00 Å
S ×4 at 0.4452 0.1565 0.0133; neighbours 2 O at 1.50–1.52 Å
S ×4 at 0.4222 0.8606 0.9579; neighbours 3 O at 1.46–2.04 Å
S ×4 at 0.9408 0.4064 0.7713; neighbours 4 O at 1.45–1.57 Å
S ×4 at 0.0787 0.6075 0.2638; neighbours 4 O at 1.45–1.58 Å
O ×4 at 0.4188 0.1783 0.9394; neighbours 1 S at 1.50 Å, 2 K at 2.65–2.74 Å
O ×4 at 0.4301 0.8114 0.0276; neighbours 1 S at 1.47 Å, 2 K at 2.78–2.82 Å
O ×4 at 0.2686 0.8514 0.9295; neighbours 1 S at 1.46 Å, 2 K at 2.74–3.06 Å
O ×4 at 0.6147 0.1539 0.0299; neighbours 1 S at 1.52 Å, 2 K at 2.73–2.83 Å
O ×4 at 0.0126 0.8093 0.0847; neighbours 1 O at 1.30 Å, 1 S at 2.04 Å, 2 K at 2.70–3.03 Å
O ×4 at 0.7929 0.9288 0.9413; neighbours 1 H at 0.98 Å, 1 O at 1.45 Å, 3 K at 2.83–3.32 Å
O ×4 at 0.0014 0.9126 0.0441; neighbours 1 O at 1.30 Å, 2 K at 2.90–3.47 Å
O ×4 at 0.8359 0.0710 0.9401; neighbours 1 H at 0.98 Å, 1 O at 1.45 Å, 2 K at 2.74–2.97 Å
O ×4 at 0.0649 0.4158 0.7224; neighbours 1 S at 1.46 Å, 2 K at 2.80–3.42 Å
O ×4 at 0.9408 0.5749 0.3015; neighbours 1 S at 1.46 Å, 2 K at 2.78–3.55 Å
O ×4 at 0.8025 0.4639 0.7301; neighbours 1 H at 1.00 Å, 1 S at 1.57 Å, 2 K at 2.75–3.39 Å
O ×4 at 0.1938 0.4919 0.2857; neighbours 1 H at 1.00 Å, 1 S at 1.58 Å, 2 K at 2.77–3.08 Å
O ×4 at 0.9047 0.2690 0.7910; neighbours 1 S at 1.45 Å, 2 K at 2.80–3.10 Å
O ×4 at 0.1451 0.7360 0.2836; neighbours 1 S at 1.45 Å, 3 K at 2.90–3.02 Å
O ×4 at 0.9641 0.4968 0.8281; neighbours 1 S at 1.45 Å, 2 K at 2.69–2.71 Å
O ×4 at 0.0612 0.5935 0.1917; neighbours 1 S at 1.45 Å, 2 K at 2.74–2.81 Å
Volume 107.2 Å³ per formula unit, formation energy -226 kcal/mol

### KTiH2S2O9
Space group P2_1/m (No. 11), 30 atoms in the conventional cell
Cell: a = 7.562 Å, b = 5.256 Å, c = 9.020 Å, β = 101.83 °
K ×2 at 0.4260 0.2500 0.2826; neighbours 10 O at 2.71–3.12 Å
Ti ×2 at 0.0874 0.7500 0.7344; neighbours 6 O at 2.00–2.05 Å
H ×2 at 0.1991 0.7500 0.0373; neighbours 1 O at 0.97 Å
H ×2 at 0.9816 0.7500 0.0049; neighbours 1 O at 0.98 Å
S ×2 at 0.6622 0.7500 0.1444; neighbours 4 O at 1.44–1.50 Å
S ×2 at 0.8346 0.2500 0.6153; neighbours 4 O at 1.44–1.49 Å
O ×4 at 0.7238 0.5225 0.2427; neighbours 1 S at 1.50 Å, 1 Ti at 2.00 Å, 1 K at 2.75 Å
O ×2 at 0.4673 0.7500 0.1070; neighbours 1 S at 1.44 Å, 2 K at 3.12 Å
O ×2 at 0.7481 0.7500 0.0148; neighbours 1 S at 1.45 Å, 1 K at 2.74 Å
O ×4 at 0.1107 0.5225 0.2873; neighbours 1 S at 1.49 Å, 1 Ti at 2.05 Å, 1 K at 2.79 Å
O ×2 at 0.0623 0.7500 0.5059; neighbours 1 S at 1.47 Å, 1 Ti at 2.03 Å
O ×2 at 0.3580 0.7500 0.4382; neighbours 1 S at 1.44 Å, 3 K at 2.71–3.07 Å
O ×2 at 0.0891 0.7500 0.9604; neighbours 2 H at 0.97 Å, 1 Ti at 2.04 Å
Volume 175.5 Å³ per formula unit, formation energy -664 kcal/mol

### KUHSO7
Space group Pbca (No. 61), 88 atoms in the conventional cell
Cell: a = 8.474 Å, b = 10.722 Å, c = 13.463 Å
K ×8 at 0.7569 0.4903 0.8109; neighbours 9 O at 2.68–3.19 Å
U ×8 at 0.6026 0.7428 0.0453; neighbours 7 O at 1.77–2.43 Å
H ×8 at 0.3497 0.5899 0.9890; neighbours 1 O at 0.97 Å
S ×8 at 0.4552 0.7503 0.7975; neighbours 4 O at 1.45–1.48 Å
O ×8 at 0.3442 0.6767 0.0093; neighbours 1 H at 0.97 Å, 2 U at 2.34 Å, 1 K at 3.13 Å
O ×8 at 0.6602 0.5891 0.0068; neighbours 1 U at 1.80 Å, 1 K at 2.96 Å
O ×8 at 0.5594 0.8029 0.8755; neighbours 1 S at 1.48 Å, 1 U at 2.40 Å, 1 K at 2.69 Å
O ×8 at 0.4887 0.8178 0.7037; neighbours 1 S at 1.48 Å, 1 U at 2.43 Å, 2 K at 2.79–3.19 Å
O ×8 at 0.2891 0.7795 0.8212; neighbours 1 S at 1.48 Å, 1 U at 2.41 Å, 1 K at 2.90 Å
O ×8 at 0.5455 0.8964 0.0789; neighbours 1 U at 1.77 Å, 1 K at 3.11 Å
O ×8 at 0.4794 0.6172 0.7888; neighbours 1 S at 1.45 Å, 2 K at 2.68–2.73 Å
Volume 152.9 Å³ per formula unit, formation energy -594 kcal/mol

### KVH6SO9
Space group P2_1 (No. 4), 36 atoms in the conventional cell
Cell: a = 6.213 Å, b = 9.694 Å, c = 6.446 Å, β = 107.09 °
K ×2 at 0.7949 0.1524 0.8075; neighbours 10 O at 2.73–3.07 Å
V ×2 at 0.1152 0.0002 0.3738; neighbours 6 O at 1.61–2.29 Å
H ×2 at 0.2615 0.2140 0.6901; neighbours 1 O at 0.97 Å
H ×2 at 0.6966 0.5807 0.1793; neighbours 1 O at 0.97 Å
H ×2 at 0.9589 0.2649 0.3277; neighbours 1 O at 0.97 Å
H ×2 at 0.5214 0.3553 0.3140; neighbours 1 O at 0.97 Å
H ×2 at 0.3955 0.3489 0.0721; neighbours 1 O at 0.97 Å
H ×2 at 0.8219 0.7694 0.7509; neighbours 1 O at 0.99 Å
S ×2 at 0.5799 0.0054 0.2671; neighbours 4 O at 1.45–1.50 Å
O ×2 at 0.5397 0.0896 0.0742; neighbours 1 S at 1.45 Å, 1 K at 2.73 Å
O ×2 at 0.4333 0.0523 0.4006; neighbours 1 S at 1.50 Å, 1 V at 2.00 Å, 1 K at 3.07 Å
O ×2 at 0.0430 0.9437 0.1274; neighbours 1 V at 1.61 Å, 2 K at 2.98 Å
O ×2 at 0.1876 0.5291 0.5849; neighbours 1 S at 1.50 Å, 1 V at 2.00 Å, 1 K at 2.83 Å
O ×2 at 0.4532 0.3587 0.7831; neighbours 1 S at 1.46 Å, 1 K at 2.89 Å
O ×2 at 0.0524 0.2100 0.2614; neighbours 2 H at 0.97–0.99 Å, 1 V at 2.16 Å, 1 K at 2.95 Å
O ×2 at 0.2002 0.1217 0.6915; neighbours 2 H at 0.97 Å, 1 V at 2.29 Å, 1 K at 2.84 Å
O ×2 at 0.6263 0.8695 0.7884; neighbours 2 H at 0.97 Å, 1 K at 2.93 Å
O ×2 at 0.1798 0.8588 0.5200; neighbours 1 V at 1.64 Å, 1 K at 2.95 Å
Volume 185.6 Å³ per formula unit, formation energy -668 kcal/mol